QNi (Cmcm), Q = La, Ce, Pr, Nd, Sm, Gd and Tb (calculated, ±1.2 kcal/mol per atom)

LaNi: a 3.873 Å; b 10.741 Å; c 4.420 Å; volume per formula unit 46.0 Å³; Q–Ni distance 2.97 Å; formation energy from the elements -13 kcal/mol. CeNi: a 3.717 Å; b 10.640 Å; c 4.347 Å; volume per formula unit 43.0 Å³; Q–Ni distance 2.93 Å; formation energy from the elements -17 kcal/mol. PrNi: a 3.780 Å; b 10.558 Å; c 4.329 Å; volume per formula unit 43.2 Å³; Q–Ni distance 2.92 Å; formation energy from the elements -15 kcal/mol. NdNi: a 3.766 Å; b 10.486 Å; c 4.307 Å; volume per formula unit 42.5 Å³; Q–Ni distance 2.91 Å; formation energy from the elements -16 kcal/mol. SmNi: a 3.765 Å; b 10.438 Å; c 4.212 Å; volume per formula unit 41.4 Å³; Q–Ni distance 2.90 Å; formation energy from the elements -17 kcal/mol. GdNi: a 3.754 Å; b 10.350 Å; c 4.201 Å; volume per formula unit 40.8 Å³; Q–Ni distance 2.88 Å; formation energy from the elements -17 kcal/mol. TbNi: a 3.691 Å; b 10.255 Å; c 4.212 Å; volume per formula unit 39.9 Å³; Q–Ni distance 2.86 Å; formation energy from the elements -19 kcal/mol.


XNi2Sb2 (P4/nmm), X = Ce, Pr, Nd and Sm (±0.05 eV per atom)

| compound | a (Å) | c (Å) | X–Ni distance (Å) | energy of formation (eV per formula unit) |
| --- | --- | --- | --- | --- |
| CeNi2Sb2 | 4.444 | 9.861 | 3.25 | -3.97 |
| PrNi2Sb2 | 4.438 | 9.891 | 3.26 | -3.90 |
| NdNi2Sb2 | 4.428 | 9.883 | 3.25 | -3.83 |
| SmNi2Sb2 | 4.406 | 9.906 | 3.24 | -3.69 |


GNi3Ga2 (P-62m), G = Ce, Nd, Tb and Dy (±5 kJ/mol per atom)

compound	a (Å)	c (Å)	volume per formula unit (Å³)	formation energy from the elements (kJ/mol)
CeNi3Ga2	8.835	4.105	92.5	-347
NdNi3Ga2	8.821	4.087	91.8	-337
TbNi3Ga2	8.741	4.048	89.3	-349
DyNi3Ga2	8.721	4.046	88.8	-352


ZNi5Sn (P6_3/mmc), Z = La, Ce, Pr and Nd (±0.05 eV per atom)

compound: LaNi5Sn, CeNi5Sn, PrNi5Sn, NdNi5Sn
a (Å): 4.926, 4.863, 4.887, 4.879
c (Å): 19.789, 19.634, 19.658, 19.622
Z–Ni distance (Å): 2.84, 2.81, 2.82, 2.82
formation energy from the elements (eV per formula unit): -2.53, -3.03, -2.72, -2.72


LNi9Ge4 (I4/mcm), L = La, Ce, Pr and Eu (±5 kJ/mol per atom)

LaNi9Ge4: a 7.935 Å; c 11.730 Å; volume per formula unit 184.6 Å³; formation energy from the elements -631 kJ/mol. CeNi9Ge4: a 7.909 Å; c 11.703 Å; volume per formula unit 183.0 Å³; formation energy from the elements -642 kJ/mol. PrNi9Ge4: a 7.905 Å; c 11.700 Å; volume per formula unit 182.8 Å³; formation energy from the elements -625 kJ/mol. EuNi9Ge4: a 7.913 Å; c 11.739 Å; volume per formula unit 183.8 Å³; formation energy from the elements -547 kJ/mol.


QNiAl (P-62m), Q = Gd, Tb, Er and Tm (±0.05 eV per atom)

GdNiAl: a 6.985 Å; c 3.918 Å; volume per formula unit 55.1 Å³; Q–Ni distance 2.87 Å; formation energy -1.74 eV per formula unit. TbNiAl: a 7.020 Å; c 3.811 Å; volume per formula unit 54.2 Å³; Q–Ni distance 2.84 Å; formation energy -1.81 eV per formula unit. ErNiAl: a 6.965 Å; c 3.756 Å; volume per formula unit 52.6 Å³; Q–Ni distance 2.81 Å; formation energy -1.89 eV per formula unit. TmNiAl: a 6.958 Å; c 3.737 Å; volume per formula unit 52.2 Å³; Q–Ni distance 2.80 Å; formation energy -1.88 eV per formula unit.